Relaxed crystal structure (computed, machine-learned potential, ±0.05 eV/atom)

LiH13C2N4
Space group P4/n (No. 85), 40 atoms in the conventional cell, origin choice 2
Cell: a = 8.273 Å, c = 4.905 Å
Li ×2 at 0.2500 0.7500 0.5000; neighbours 4 N at 2.06 Å
H ×2 at 0.7500 0.7500 0.0645; neighbours 1 C at 1.08 Å
H ×8 at 0.9679 0.8453 0.3493; neighbours 1 N at 1.02 Å
H ×8 at 0.1018 0.9861 0.2731; neighbours 1 N at 1.02 Å
H ×8 at 0.0668 0.8380 0.0634; neighbours 1 N at 1.01 Å
C ×2 at 0.7500 0.7500 0.5925; neighbours 1 C at 1.24 Å
C ×2 at 0.7500 0.7500 0.8453; neighbours 1 H at 1.08 Å, 1 C at 1.24 Å
N ×8 at 0.0787 0.8654 0.2640; neighbours 3 H at 1.01 Å, 1 Li at 2.06 Å
Volume 167.9 Å³ per formula unit, formation energy -0.226 eV/atom